# Crystal structures of NaBa2Sr2Sb3O12 (computed, machine-learned potential, ±7 meV/atom)

1) P-4n2, 271.4 Å³ per formula unit, relative energy 1 meV/atom
   Ba: 12 O at 2.75–3.06 Å
   Na: 6 O at 2.22 Å
   Sr: 12 O at 2.65–3.15 Å
   Sb: 6 O at 1.88–2.06 Å
   O: 1 to 2 Sb at 1.88–2.06 Å, 0 to 1 Na at 2.22 Å, 2 Ba at 2.75–3.06 Å, 2 Sr at 2.65–3.15 Å
2) Cmce, 271.4 Å³ per formula unit, relative energy 0 meV/atom
   Ba: 12 O at 2.69–3.08 Å
   Na: 6 O at 2.21–2.23 Å
   Sr: 12 O at 2.59–3.17 Å
   Sb: 6 O at 1.87–2.05 Å
   O: 1 to 2 Sb at 1.87–2.05 Å, 2 Sr at 2.59–3.17 Å, 2 Ba at 2.69–3.08 Å, 0 to 1 Na at 2.21–2.23 Å

---

# Crystal structures of SrMg14Sb (±10 kJ/mol)

a) Amm2, 387.1 Å³ per formula unit, energy above the lowest 0.0 kJ/mol; a = 10.532 Å, b = 6.401 Å, c = 11.483 Å
   Sr: 2 Sb at 3.20 Å, 10 Mg at 3.28–3.37 Å
   Mg: 8 to 12 Mg at 3.10–3.36 Å, 0 to 2 Sb at 3.12–3.46 Å, 0 to 2 Sr at 3.28–3.37 Å
   Sb: 10 Mg at 3.12–3.46 Å, 2 Sr at 3.20 Å
b) P-6m2, 390.7 Å³ per formula unit, energy above the lowest 62.4 kJ/mol; a = 6.559 Å, c = 10.486 Å
   Sr: 12 Mg at 3.28–3.36 Å
   Mg: 10 to 12 Mg at 3.14–3.41 Å, 0 to 2 Sr at 3.28–3.36 Å, 0 to 2 Sb at 3.15–3.28 Å
   Sb: 12 Mg at 3.15–3.28 Å

---

# Crystal structures of Sr2CoSbO6 (±1.5 kcal/mol)

a) P-1, 122.5 Å³ per formula unit, energy above the lowest 0.1 kcal/mol; a = 5.511 Å, b = 5.535 Å, c = 5.545 Å, α = 118.8 °, β = 91.7 °, γ = 118.6 °
   Sr (0.752, 0.503, 0.253): 12 O at 2.51–3.07 Å
   Co (0.500, 0.000, 0.500): 6 O at 1.89–2.07 Å
   Sb (0.000, 0.000, 0.000): 6 O at 1.95–1.99 Å
   O (0.703, 0.955, 0.190): 1 Sb at 1.95 Å, 1 Co at 2.06 Å, 4 Sr at 2.51–3.07 Å
   O (0.782, 0.514, 0.734): 1 Sb at 1.96 Å, 1 Co at 2.07 Å, 4 Sr at 2.61–2.91 Å
   O (0.226, 0.001, 0.288): 1 Co at 1.89 Å, 1 Sb at 1.99 Å, 4 Sr at 2.64–3.02 Å

b) P-1, 135.0 Å³ per formula unit, energy above the lowest 14.8 kcal/mol; a = 5.101 Å, b = 5.418 Å, c = 5.675 Å, α = 117.4 °, β = 102.4 °, γ = 90.3 °
   Sr (0.299, 0.827, 0.660): 9 O at 2.51–3.14 Å
   Co (0.500, 0.500, 0.000): 6 O at 1.92–1.97 Å, 2 Sb at 2.55 Å
   Sb (0.000, 0.500, 0.000): 6 O at 1.97–2.00 Å, 2 Co at 2.55 Å
   O (0.823, 0.684, 0.305): 1 Co at 1.97 Å, 1 Sb at 1.97 Å, 3 Sr at 2.64–2.93 Å
   O (0.303, 0.385, 0.194): 1 Co at 1.93 Å, 1 Sb at 1.97 Å, 3 Sr at 2.51–3.14 Å
   O (0.710, 0.190, 0.887): 1 Co at 1.92 Å, 1 Sb at 2.00 Å, 3 Sr at 2.53–3.06 Å

c) P2_1/c, 122.5 Å³ per formula unit, energy above the lowest 0.0 kcal/mol; a = 5.657 Å, b = 5.632 Å, c = 9.511 Å, β = 126.1 °
   Sr (0.248, 0.486, 0.250): 12 O at 2.55–3.10 Å
   Co (0.500, 0.000, 0.500): 6 O at 1.89–2.07 Å
   Sb (0.000, 0.000, 0.000): 6 O at 1.96–1.99 Å
   O (0.305, 0.004, 0.257): 1 Co at 1.89 Å, 1 Sb at 1.99 Å, 4 Sr at 2.56–3.10 Å
   O (0.764, 0.224, 0.026): 1 Sb at 1.96 Å, 1 Co at 2.07 Å, 4 Sr at 2.55–3.06 Å
   O (0.803, 0.736, 0.026): 1 Sb at 1.96 Å, 1 Co at 2.07 Å, 4 Sr at 2.56–3.08 Å

d) C2/m, 122.4 Å³ per formula unit, energy above the lowest 0.1 kcal/mol; a = 7.657 Å, b = 8.070 Å, c = 5.487 Å, β = 133.8 °
   Sr (0.000, 0.250, 0.500): 12 O at 2.59–3.05 Å
   Co (0.000, 0.500, 0.000): 6 O at 1.89–2.08 Å
   Sb (0.000, 0.000, 0.000): 6 O at 1.95–1.99 Å
   O (0.795, 0.500, 0.076): 1 Co at 1.89 Å, 1 Sb at 1.99 Å, 4 Sr at 2.62–3.05 Å
   O (0.296, 0.500, 0.513): 1 Sb at 1.95 Å, 1 Co at 2.06 Å, 4 Sr at 2.59–3.00 Å
   O (0.000, 0.243, 0.000): 1 Sb at 1.96 Å, 1 Co at 2.08 Å, 4 Sr at 2.74–2.77 Å